Mg2G3CrS8, G = Sc, Mn, Fe and Co, space group R-3m (No. 166) (calculated, from a machine-learned potential, ±0.03 eV per atom)

compound    a (Å)  c (Å)   volume per formula unit (Å³)  G–S distance (Å)  energy of formation (eV per formula unit)
Mg2Sc3CrS8  7.433  18.088  288.5                         2.54              -25.86
Mg2Mn3CrS8  7.213  17.720  266.2                         2.43              -14.72
Mg2Fe3CrS8  7.041  17.101  244.8                         2.33              -11.13
Mg2Co3CrS8  6.949  17.067  237.9                         2.29              -12.09

---

Polymorphs of Cr2S3 (±7 meV/atom)

a) P-31c, 84.7 Å³ per formula unit, relative energy 1 meV/atom
   Cr: 6 S at 2.37–2.42 Å
   Cr: 6 S at 2.39 Å
   Cr: 6 S at 2.39 Å
   S: 4 Cr at 2.37–2.42 Å

b) R-3, 84.7 Å³ per formula unit, relative energy 0 meV/atom
   Cr: 6 S at 2.38–2.42 Å
   Cr: 6 S at 2.39 Å
   Cr: 6 S at 2.39 Å
   S: 4 Cr at 2.38–2.42 Å

---

Lowest-energy products of mixtures of solids, 0 K

Cr2S3 + 2 Tm → 2 Cr + Tm2S3   -167 ± 6 kcal/mol
3 CuCl2 + Ru → 3 CuCl + RuCl3   -2 ± 5 kcal/mol
DyN + Tm → Dy + TmN   -4 ± 6 kcal/mol
CeF3 + SmF3: no products of lower energy found
CeTe2 + 2 UTe3 → UTe2 + CeUTe6   -1 ± 8 kcal/mol
LiF + Ho: no products of lower energy found

---

Crystal structure (±0.7 kcal/mol per atom)

### Li2MgCr3S6O24
Space group P1 (No. 1), 36 atoms in the conventional cell
Cell: a = 8.164 Å, b = 8.263 Å, c = 8.785 Å, α = 117.48 °, β = 90.21 °, γ = 119.07 °
Li ×1; neighbours 4 O at 1.90–2.05 Å
Li ×1; neighbours 4 O at 1.92–1.99 Å
Mg ×1; neighbours 6 O at 1.97–2.17 Å
Cr ×1; neighbours 6 O at 2.00–2.32 Å
Cr ×1; neighbours 6 O at 1.94–1.98 Å
Cr ×1; neighbours 6 O at 1.94–2.00 Å
S ×1; neighbours 4 O at 1.45–1.51 Å
S ×1; neighbours 4 O at 1.45–1.48 Å
S ×1; neighbours 4 O at 1.44–1.48 Å
S ×1; neighbours 4 O at 1.46–1.48 Å
S ×1; neighbours 4 O at 1.44–1.50 Å
S ×1; neighbours 4 O at 1.44–1.49 Å
O ×1; neighbours 1 S at 1.45 Å, 1 Li at 1.99 Å, 1 Cr at 2.32 Å
O ×1; neighbours 1 S at 1.51 Å, 1 Li at 1.95 Å, 1 Cr at 2.00 Å
O ×1; neighbours 1 S at 1.47 Å, 1 Cr at 2.00 Å
O ×1; neighbours 1 S at 1.48 Å, 1 Cr at 1.94 Å
O ×1; neighbours 1 S at 1.45 Å, 1 Cr at 1.97 Å
O ×1; neighbours 1 S at 1.45 Å, 1 Mg at 2.06 Å
O ×1; neighbours 1 S at 1.48 Å, 1 Cr at 1.94 Å
O ×1; neighbours 1 S at 1.47 Å, 1 Cr at 1.95 Å
O ×1; neighbours 1 S at 1.44 Å, 1 Mg at 1.97 Å
O ×1; neighbours 1 S at 1.44 Å, 1 Mg at 2.06 Å
O ×1; neighbours 1 S at 1.48 Å, 1 Cr at 1.96 Å
O ×1; neighbours 1 S at 1.47 Å, 1 Li at 1.90 Å, 1 Cr at 2.26 Å
O ×1; neighbours 1 S at 1.47 Å, 1 Cr at 1.97 Å
O ×1; neighbours 1 S at 1.47 Å, 1 Li at 1.94 Å, 1 Mg at 2.12 Å
O ×1; neighbours 1 S at 1.46 Å, 1 Cr at 1.94 Å
O ×1; neighbours 1 S at 1.46 Å, 1 Cr at 1.98 Å
O ×1; neighbours 1 S at 1.47 Å, 1 Li at 1.92 Å, 1 Mg at 2.17 Å
O ×1; neighbours 1 S at 1.44 Å, 1 Cr at 2.05 Å
O ×1; neighbours 1 S at 1.47 Å, 1 Cr at 1.96 Å
O ×1; neighbours 1 S at 1.45 Å, 1 Mg at 1.99 Å
O ×1; neighbours 1 S at 1.48 Å, 1 Li at 2.05 Å, 1 Cr at 2.14 Å
O ×1; neighbours 1 S at 1.50 Å, 1 Li at 1.99 Å, 1 Cr at 2.00 Å
O ×1; neighbours 1 S at 1.49 Å, 1 Li at 1.96 Å, 1 Cr at 2.05 Å
O ×1; neighbours 1 S at 1.47 Å, 1 Cr at 1.98 Å
Volume 439.3 Å³ per formula unit, formation energy -1590 kcal/mol